# W2H2O7 polymorphs (computed, ±7 kJ/mol)

A) P1, 145.9 Å³ per formula unit, energy above the lowest 90.4 kJ/mol
   H: 1 O at 0.97–0.99 Å
   W: 5 to 6 O at 1.70–2.25 Å
   O: 0 to 1 H at 0.97–0.99 Å, 1 to 3 W at 1.70–2.25 Å
B) P1, 135.3 Å³ per formula unit, energy above the lowest 150.8 kJ/mol
   H: 1 O at 0.97 Å
   W: 6 to 7 O at 1.70–2.85 Å
   O: 0 to 1 H at 0.97 Å, 1 to 3 W at 1.70–2.85 Å
C) Cc, 134.1 Å³ per formula unit, energy above the lowest 0.0 kJ/mol
   H: 1 O at 0.96 Å
   W: 6 O at 1.77–2.13 Å
   O: 0 to 2 W at 1.77–2.13 Å, 0 to 2 H at 0.96 Å
D) P1, 144.9 Å³ per formula unit, energy above the lowest 116.7 kJ/mol
   H: 1 O at 0.97–1.00 Å
   W: 5 to 6 O at 1.70–2.38 Å
   O: 1 to 3 W at 1.70–2.38 Å, 0 to 1 H at 0.97–1.00 Å
E) Cc, 133.3 Å³ per formula unit, energy above the lowest 86.6 kJ/mol
   H: 1 O at 0.99 Å
   W: 6 to 7 O at 1.71–2.32 Å
   O: 1 to 3 W at 1.71–2.32 Å, 0 to 1 H at 0.99 Å

---

# W2HO6 polymorphs (±1.4 kcal/mol)

1) Imm2, 111.8 Å³ per formula unit, energy above the lowest 0.0 kcal/mol; a = 5.463 Å, b = 7.430 Å, c = 5.510 Å
   H (0.500, 0.500, 0.496): no near neighbours
   W (0.000, 0.252, 0.464): 6 O at 1.76–2.14 Å
   O (0.747, 0.243, 0.760): 2 W at 1.76–2.14 Å
   O (0.000, 0.000, 0.515): 2 W at 1.89 Å
   O (0.500, 0.000, 0.043): 2 W at 1.90 Å

2) Cm, 112.0 Å³ per formula unit, energy above the lowest 0.0 kcal/mol; a = 9.331 Å, b = 5.394 Å, c = 5.432 Å, β = 125.0 °
   H (0.503, 0.000, 0.509): no near neighbours
   W (0.264, 0.000, 0.795): 6 O at 1.78–2.08 Å
   W (0.265, 0.500, 0.295): 6 O at 1.78–2.07 Å
   O (0.496, 0.500, 0.480): 2 W at 1.78–2.07 Å
   O (0.246, 0.248, 0.485): 2 W at 1.78–2.08 Å
   O (0.243, 0.251, 0.983): 2 W at 1.78–2.07 Å
   O (0.496, 0.000, 0.986): 2 W at 1.78–2.07 Å

---

# Crystal structures (±5 kJ/mol per atom)

### K3W
Space group I4/mmm (No. 139), 8 atoms in the conventional cell
Cell: a = 6.243 Å, c = 9.256 Å
K ×4 at 0.5000 0.0000 0.7500; neighbours 4 W at 3.89 Å, 10 K at 3.89–4.63 Å
K ×2 at 0.5000 0.5000 0.0000; neighbours 8 K at 3.89 Å, 4 W at 4.41 Å
W ×2 at 0.0000 0.0000 0.0000; neighbours 12 K at 3.89–4.41 Å
Volume 180.3 Å³ per formula unit, formation energy 580 kJ/mol

### TbCo6Ga6
Space group Immm (No. 71), 26 atoms in the conventional cell
Cell: a = 5.015 Å, b = 8.236 Å, c = 8.582 Å
Tb ×2 at 0.0000 0.5000 0.0000; neighbours 8 Ga at 2.82–2.98 Å, 12 Co at 3.19–3.23 Å
Ga ×4 at 0.0000 0.0000 0.6869; neighbours 6 Co at 2.47–2.54 Å, 4 Ga at 2.85–2.98 Å, 2 Tb at 2.98 Å
Ga ×4 at 0.0000 0.8425 0.0000; neighbours 3 Ga at 2.59–2.98 Å, 6 Co at 2.60–2.65 Å, 1 Tb at 2.82 Å
Ga ×4 at 0.5000 0.0000 0.8446; neighbours 6 Co at 2.52–2.54 Å, 3 Ga at 2.67–2.85 Å, 1 Tb at 2.96 Å
Co ×8 at 0.7500 0.2500 0.7500; neighbours 6 Ga at 2.47–2.60 Å, 4 Co at 2.49–2.51 Å, 2 Tb at 3.23 Å
Co ×4 at 0.5000 0.2603 0.0000; neighbours 4 Co at 2.49 Å, 6 Ga at 2.52–2.65 Å, 2 Tb at 3.19 Å
Volume 177.2 Å³ per formula unit, formation energy -462 kJ/mol

### NaCu5H18Sb2As6O34
Space group P1 (No. 1), 66 atoms in the conventional cell
Cell: a = 7.061 Å, b = 9.815 Å, c = 10.853 Å, α = 107.47 °, β = 104.74 °, γ = 93.87 °
Na: neighbours 6 O at 2.29–2.38 Å
Cu: neighbours 4 to 5 O at 1.88–2.47 Å
Sb: neighbours 6 O at 1.91–2.01 Å
As: neighbours 4 O at 1.64–1.74 Å
H: neighbours 1 O at 0.96–0.99 Å
O: neighbours 0 to 1 As at 1.64–1.74 Å, 0 to 2 Cu at 1.88–2.47 Å, 0 to 2 Sb at 1.91–2.01 Å, 0 to 2 H at 0.96–0.99 Å, 0 to 1 Na at 2.29–2.38 Å
Volume 685.4 Å³ per formula unit, formation energy -8089 kJ/mol

### Na3MgMoO3F3
Space group P1 (No. 1), 11 atoms in the conventional cell
Cell: a = 5.597 Å, b = 5.599 Å, c = 5.607 Å, α = 117.80 °, β = 106.92 °, γ = 102.33 °
Na ×1 at 0.1838 0.3598 0.7890; neighbours 3 F at 2.25–2.41 Å, 3 O at 2.35–2.61 Å
Na ×1 at 0.5904 0.1885 0.4422; neighbours 3 F at 2.21–2.44 Å, 3 O at 2.25–2.56 Å
Na ×1 at 0.7842 0.6185 0.2772; neighbours 3 F at 2.26–2.35 Å, 2 O at 2.31–2.44 Å
Mg ×1 at 0.4140 0.7638 0.6199; neighbours 2 F at 1.98–2.05 Å, 3 O at 1.99–2.10 Å
Mo ×1 at 0.9886 0.9631 0.0100; neighbours 3 O at 1.85–1.96 Å, 3 F at 2.09–2.36 Å
O ×1 at 0.2335 0.8288 0.8879; neighbours 1 Mo at 1.85 Å, 1 Mg at 1.99 Å, 2 Na at 2.35–2.56 Å
O ×1 at 0.6634 0.6407 0.8598; neighbours 1 Mo at 1.89 Å, 1 Mg at 2.10 Å, 3 Na at 2.31–2.61 Å
O ×1 at 0.7798 0.0213 0.7102; neighbours 1 Mo at 1.96 Å, 1 Mg at 2.00 Å, 3 Na at 2.25–2.44 Å
F ×1 at 0.9347 0.2976 0.3395; neighbours 1 Mo at 2.09 Å, 3 Na at 2.21–2.31 Å
F ×1 at 0.2048 0.9275 0.4148; neighbours 1 Mg at 2.05 Å, 3 Na at 2.25–2.41 Å, 1 Mo at 2.36 Å
F ×1 at 0.3486 0.4130 0.2353; neighbours 1 Mg at 1.98 Å, 3 Na at 2.25–2.44 Å, 1 Mo at 2.32 Å
Volume 135.5 Å³ per formula unit, formation energy -2637 kJ/mol

### Pr3Os
Space group Pnma (No. 62), 16 atoms in the conventional cell
Cell: a = 7.416 Å, b = 9.496 Å, c = 6.451 Å
Pr ×8 at 0.6758 0.5636 0.3357; neighbours 3 Os at 2.89–3.31 Å, 11 Pr at 3.54–4.00 Å
Pr ×4 at 0.5418 0.7500 0.8692; neighbours 3 Os at 2.80–3.93 Å, 12 Pr at 3.63–4.01 Å
Os ×4 at 0.8850 0.7500 0.0496; neighbours 9 Pr at 2.80–3.93 Å
Volume 113.6 Å³ per formula unit, formation energy -40 kJ/mol

### Ba4GeN4
Space group P-1 (No. 2), 18 atoms in the conventional cell
Cell: a = 6.823 Å, b = 6.843 Å, c = 9.096 Å, α = 74.00 °, β = 83.61 °, γ = 64.17 °
Ba ×2 at 0.7554 0.5765 0.8682; neighbours 6 N at 2.59–3.20 Å
Ba ×2 at 0.7281 0.0131 0.0602; neighbours 5 N at 2.57–3.11 Å
Ba ×2 at 0.6998 0.7267 0.4589; neighbours 5 N at 2.60–3.19 Å
Ba ×2 at 0.1647 0.8910 0.3646; neighbours 6 N at 2.79–3.06 Å, 1 Ge at 3.18 Å
Ge ×2 at 0.7664 0.3632 0.2441; neighbours 4 N at 1.91–1.96 Å, 1 Ba at 3.18 Å
N ×2 at 0.9735 0.3484 0.3783; neighbours 1 Ge at 1.92 Å, 5 Ba at 2.60–2.85 Å
N ×2 at 0.9617 0.2312 0.0881; neighbours 1 Ge at 1.96 Å, 5 Ba at 2.57–2.90 Å
N ×2 at 0.5404 0.6566 0.1682; neighbours 1 Ge at 1.91 Å, 6 Ba at 2.73–3.19 Å
N ×2 at 0.3329 0.8620 0.6527; neighbours 1 Ge at 1.92 Å, 6 Ba at 2.63–3.20 Å
Volume 183.7 Å³ per formula unit, formation energy -529 kJ/mol